Crystal structures (computed, from a machine-learned potential, ±1.2 kcal/mol per atom)

### Mn2Pd3Sn
Space group P-3m1 (No. 164), 12 atoms in the conventional cell
Cell: a = 4.455 Å, c = 10.934 Å
Mn ×1 at 0.0000 0.0000 0.5000
Mn ×2 at 0.3333 0.6667 0.1613
Mn ×1 at 0.0000 0.0000 0.0000
Sn ×2 at 0.3333 0.6667 0.6685
Pd ×2 at 0.3333 0.6667 0.4158
Pd ×2 at 0.6667 0.3333 0.0817
Pd ×2 at 0.0000 0.0000 0.7533
Volume 94.0 Å³ per formula unit, formation energy -77 kcal/mol

---

### MnPd2Sn
Space group Fm-3m (No. 225), 16 atoms in the conventional cell
Cell: a = 6.347 Å
Mn ×4 at 0.5000 0.0000 0.0000
Sn ×4 at 0.5000 0.0000 0.5000
Pd ×8 at 0.2500 0.7500 0.2500
Volume 63.9 Å³ per formula unit, formation energy -56 kcal/mol
Same arrangement of atoms: Hf2RuOs, TiCr2Re, CrCo2Al, YbPd2Hg

---

### Mn3Pd5Sn2
Space group R-3m (No. 166), 60 atoms in the conventional cell
Cell: a = 4.469 Å, c = 54.793 Å
Mn ×6 at 0.6667 0.3333 0.4329
Mn ×3 at 0.0000 0.0000 0.5000
Mn ×6 at 0.3333 0.6667 0.3655
Mn ×3 at 0.6667 0.3333 0.3333
Sn ×6 at 0.0000 0.0000 0.6006
Sn ×6 at 0.6667 0.3333 0.5335
Pd ×6 at 0.3333 0.6667 0.4161
Pd ×6 at 0.0000 0.0000 0.5503
Pd ×6 at 0.6667 0.3333 0.4832
Pd ×6 at 0.0000 0.0000 0.3496
Pd ×6 at 0.3333 0.6667 0.6175
Volume 157.9 Å³ per formula unit, formation energy -133 kcal/mol